Relaxed crystal structures (computed, machine-learned potential, ±1.2 kcal/mol per atom)

Er3Ru4Si12
Space group Cmce (No. 64), 76 atoms in the conventional cell
Cell: a = 18.389 Å, b = 8.042 Å, c = 8.042 Å
Er ×8; neighbours 12 Si at 2.95–3.19 Å, 4 Ru at 3.20–3.22 Å, 4 Er at 4.02 Å
Er ×4; neighbours 12 Si at 2.99–3.07 Å, 6 Ru at 3.11–3.17 Å
Si ×16; neighbours 2 Ru at 2.38–2.51 Å, 4 Si at 2.46–2.66 Å, 3 Er at 3.07–3.19 Å
Si ×16; neighbours 2 Ru at 2.38–2.51 Å, 4 Si at 2.46–2.66 Å, 3 Er at 3.07–3.18 Å
Si ×8; neighbours 1 Ru at 2.30 Å, 4 Si at 2.46 Å, 4 Er at 2.95–2.97 Å
Si ×8; neighbours 3 Ru at 2.34–2.39 Å, 4 Si at 2.61 Å, 2 Er at 2.99 Å
Ru ×8; neighbours 7 Si at 2.34–2.51 Å, 1 Ru at 2.87 Å, 2 Er at 3.17 Å
Ru ×8; neighbours 5 Si at 2.30–2.38 Å, 5 Er at 3.11–3.22 Å
Volume 297.3 Å³ per formula unit, formation energy -275 kcal/mol

Mn3Ge
Space group R-3m (No. 166), 12 atoms in the conventional cell
Cell: a = 2.800 Å, c = 25.473 Å
Mn ×6; neighbours 3 Ge at 2.66 Å, 9 Mn at 2.68–2.80 Å
Mn ×3; neighbours 12 Mn at 2.68–2.80 Å
Ge ×3; neighbours 6 Mn at 2.66 Å, 6 Ge at 2.80 Å
Volume 57.7 Å³ per formula unit, formation energy 9 kcal/mol
Same arrangement of atoms: Mg3In, CrIn3, VPd3, Co3Pt

LiFePO5
Space group Cc (No. 9), 64 atoms in the conventional cell
Cell: a = 12.883 Å, b = 5.184 Å, c = 10.398 Å, β = 110.84 °
Li ×4; neighbours 6 O at 1.98–2.26 Å
Li ×4; neighbours 6 O at 1.97–2.15 Å
Fe ×4; neighbours 6 O at 1.76–2.08 Å
Fe ×4; neighbours 6 O at 1.75–1.97 Å
P ×4; neighbours 4 O at 1.52–1.56 Å
P ×4; neighbours 4 O at 1.51–1.55 Å
O ×4; neighbours 1 P at 1.51 Å, 1 Li at 1.98 Å, 1 Fe at 2.08 Å
O ×4; neighbours 1 P at 1.56 Å, 1 Fe at 1.86 Å, 1 Li at 2.03 Å
O ×4; neighbours 2 Fe at 1.76–1.92 Å, 2 Li at 2.15 Å
O ×4; neighbours 1 P at 1.53 Å, 1 Fe at 1.96 Å, 1 Li at 2.00 Å
O ×4; neighbours 1 P at 1.52 Å, 1 Fe at 1.97 Å, 1 Li at 1.98 Å
O ×4; neighbours 2 Fe at 1.75–1.93 Å, 2 Li at 2.09–2.26 Å
O ×4; neighbours 1 P at 1.52 Å, 1 Li at 1.97 Å, 1 Fe at 2.07 Å
O ×4; neighbours 1 P at 1.55 Å, 1 Fe at 1.88 Å, 1 Li at 2.02 Å
O ×4; neighbours 1 P at 1.54 Å, 1 Fe at 1.93 Å, 1 Li at 2.01 Å
O ×4; neighbours 1 P at 1.52 Å, 1 Fe at 1.97 Å, 1 Li at 1.99 Å
Volume 81.1 Å³ per formula unit, formation energy -379 kcal/mol

FeAsNO4F
Space group Pna2_1 (No. 33), 64 atoms in the conventional cell
Cell: a = 12.954 Å, b = 7.755 Å, c = 10.282 Å
Fe ×4; neighbours 2 O at 1.84 Å, 2 F at 1.85 Å
Fe ×4; neighbours 4 O at 1.94–1.97 Å, 2 F at 2.00 Å
As ×4; neighbours 4 O at 1.64–1.74 Å
As ×4; neighbours 4 O at 1.64–1.75 Å
N ×4
N ×4; neighbours 1 O at 1.14 Å
O ×4; neighbours 1 As at 1.65 Å, 1 Fe at 1.97 Å
O ×4; neighbours 1 As at 1.64 Å, 1 Fe at 1.94 Å
O ×4; neighbours 1 As at 1.69 Å, 1 Fe at 1.84 Å
O ×4; neighbours 1 As at 1.69 Å, 1 Fe at 1.85 Å
O ×4; neighbours 1 N at 1.14 Å
O ×4; neighbours 1 As at 1.66 Å, 1 Fe at 1.97 Å
O ×4; neighbours 1 As at 1.64 Å, 1 Fe at 1.97 Å
O ×4; neighbours 2 As at 1.74 Å
F ×4; neighbours 2 Fe at 1.86–2.00 Å
F ×4; neighbours 2 Fe at 1.85–2.01 Å
Volume 129.1 Å³ per formula unit, formation energy -183 kcal/mol


Relaxed crystal structure (±0.05 eV/atom)

### Y12Os5C15
Space group P-62m (No. 189), 32 atoms in the conventional cell
Cell: a = 10.664 Å, c = 5.027 Å
Y ×3 at 0.0000 0.2061 0.5000; neighbours 4 C at 2.49–2.51 Å, 4 Os at 3.21 Å, 9 Y at 3.47–4.00 Å
Y ×6 at 0.4561 0.1841 0.0000; neighbours 6 C at 2.37–2.93 Å, 3 Os at 3.03–3.21 Å, 9 Y at 3.40–3.75 Å
Y ×3 at 0.0000 0.5671 0.5000; neighbours 8 C at 2.53–2.82 Å, 4 Os at 3.16–3.84 Å, 11 Y at 3.73–4.00 Å
Os ×3 at 0.0000 0.8395 0.0000; neighbours 3 C at 1.87–2.03 Å, 2 Os at 2.96 Å, 8 Y at 3.03–3.84 Å
Os ×2 at 0.6667 0.3333 0.5000; neighbours 3 C at 1.91 Å, 9 Y at 3.16–3.21 Å
C ×3 at 0.0000 0.6639 0.0000; neighbours 1 C at 1.33 Å, 1 Os at 1.87 Å, 4 Y at 2.52–2.72 Å
C ×3 at 0.0000 0.2097 0.0000; neighbours 2 Os at 2.03 Å, 4 Y at 2.37–2.51 Å
C ×3 at 0.0000 0.5388 0.0000; neighbours 1 C at 1.33 Å, 6 Y at 2.52–2.93 Å
C ×6 at 0.4673 0.1875 0.5000; neighbours 1 Os at 1.91 Å, 5 Y at 2.49–2.82 Å
Volume 495.1 Å³ per formula unit, formation energy -0.440 eV/atom
Same arrangement of atoms: Er12Os5C15, Nd12Re5C15, Sm12Os5C15, Tm12Os5C15